Crystal structures (computed, ±0.03 eV/atom)

### PmBr2
Space group P4_2/mnm (No. 136), 6 atoms in the conventional cell
Cell: a = 7.052 Å, c = 4.669 Å
Pm ×2 at 0.5000 0.5000 0.0000; neighbours 6 Br at 3.03–3.05 Å
Br ×4 at 0.8039 0.8039 0.0000; neighbours 3 Pm at 3.03–3.05 Å
Volume 116.1 Å³ per formula unit, formation energy -2.023 eV/atom

---

### Pr3Br
Space group Pm-3m (No. 221), 4 atoms in the conventional cell
Cell: a = 4.771 Å
Pr ×3 at 0.5000 0.0000 0.0000; neighbours 4 Br at 3.37 Å
Br ×1 at 0.5000 0.5000 0.5000; neighbours 12 Pr at 3.37 Å
Volume 108.6 Å³ per formula unit, formation energy -0.193 eV/atom

* * *

Ternary bromides from CsBr and bromides of group 13 (±0.04 eV)

{"element": "Al", "reaction": "AlBr3 + CsBr -> CsAlBr4", "reaction energy per formula unit formed (eV)": "−0.82", "change in volume (%)": "6.4"}
{"element": "Ga", "reaction": "GaBr3 + CsBr -> CsGaBr4", "reaction energy per formula unit formed (eV)": "−0.71", "change in volume (%)": "8.2"}
{"element": "Tl", "reaction": "TlBr3 + CsBr -> CsTlBr4", "reaction energy per formula unit formed (eV)": "−0.51", "change in volume (%)": "4.8"}

* * *

Ternary bromides from CsBr and bromides of group 3 (±7 kJ/mol)

element  reaction                    reaction energy per formula unit formed (kJ/mol)  change in volume (%)
Sc       ScBr3 + 3 CsBr -> Cs3ScBr6  -41                                               13.8
Y        YBr3 + 3 CsBr -> Cs3YBr6    16                                                22.5
La       LaBr3 + 3 CsBr -> Cs3LaBr6  -16                                               16.0